Crystal structures (calculated, ±1.2 kcal/mol per atom)

### Li2PdPb
Space group F-43m (No. 216), 16 atoms in the conventional cell
Cell: a = 6.387 Å
Li ×4 at 0.7500 0.2500 0.2500; neighbours 4 Li at 2.77 Å, 4 Pd at 2.77 Å, 6 Pb at 3.19 Å
Li ×4 at 0.0000 0.0000 0.0000; neighbours 4 Li at 2.77 Å, 4 Pb at 2.77 Å, 6 Pd at 3.19 Å
Pd ×4 at 0.5000 0.5000 0.5000; neighbours 10 Li at 2.77–3.19 Å, 4 Pb at 2.77 Å
Pb ×4 at 0.7500 0.2500 0.7500; neighbours 10 Li at 2.77–3.19 Å, 4 Pd at 2.77 Å
Volume 65.1 Å³ per formula unit, formation energy -43 kcal/mol

### Li2PdPb
Space group Fm-3m (No. 225), 16 atoms in the conventional cell
Cell: a = 6.264 Å
Li ×8 at 0.7500 0.2500 0.7500; neighbours 4 Pb at 2.71 Å, 4 Pd at 2.71 Å, 6 Li at 3.13 Å
Pd ×4 at 0.5000 0.5000 0.0000; neighbours 8 Li at 2.71 Å, 6 Pb at 3.13 Å
Pb ×4 at 0.0000 0.5000 0.0000; neighbours 8 Li at 2.71 Å, 6 Pd at 3.13 Å
Volume 61.5 Å³ per formula unit, formation energy -36 kcal/mol

### Li2PtPb
Space group I4/mmm (No. 139), 8 atoms in the conventional cell
Cell: a = 4.062 Å, c = 7.690 Å
Li ×4 at 0.0000 0.5000 0.7500; neighbours 4 Pt at 2.80 Å, 4 Pb at 2.80 Å, 4 Li at 2.87 Å
Pt ×2 at 0.5000 0.5000 0.5000; neighbours 8 Li at 2.80 Å, 4 Pb at 2.87 Å
Pb ×2 at 0.5000 0.5000 0.0000; neighbours 8 Li at 2.80 Å, 4 Pt at 2.87 Å
Volume 63.4 Å³ per formula unit, formation energy -33 kcal/mol

### Li2SnPb
Space group R3m (No. 160), 12 atoms in the conventional cell
Cell: a = 4.858 Å, c = 12.048 Å
Li ×3 at 0.0000 0.0000 0.4998; neighbours 4 Pb at 2.95–3.09 Å, 4 Sn at 2.96–3.09 Å
Li ×3 at 0.6667 0.3333 0.3332; neighbours 4 Pb at 2.94–3.00 Å, 4 Sn at 2.94–3.00 Å
Sn ×3 at 0.6667 0.3333 0.5770; neighbours 8 Li at 2.94–3.09 Å, 6 Pb at 3.36–3.54 Å
Pb ×3 at 0.3333 0.6667 0.4227; neighbours 8 Li at 2.94–3.09 Å, 6 Sn at 3.36–3.54 Å
Volume 82.1 Å³ per formula unit, formation energy -28 kcal/mol

### LiYPb2
Space group I4/mmm (No. 139), 8 atoms in the conventional cell
Cell: a = 4.733 Å, c = 8.835 Å
Li ×2 at 0.5000 0.5000 0.5000; neighbours 8 Pb at 3.24 Å, 4 Y at 3.35 Å
Y ×2 at 0.0000 0.0000 0.5000; neighbours 8 Pb at 3.24 Å, 4 Li at 3.35 Å, 4 Y at 4.73 Å
Pb ×4 at 0.5000 0.0000 0.2500; neighbours 4 Y at 3.24 Å, 4 Li at 3.24 Å, 4 Pb at 3.35 Å
Volume 98.9 Å³ per formula unit, formation energy -43 kcal/mol

### LiYbPb
Space group P-6m2 (No. 187), 9 atoms in the conventional cell
Cell: a = 4.865 Å, c = 10.749 Å
Li ×2 at 0.3333 0.6667 0.3075; neighbours 4 Pb at 2.84–3.31 Å, 6 Yb at 3.19–3.49 Å
Li ×1 at 0.6667 0.3333 0.0000; neighbours 3 Pb at 2.81 Å, 6 Yb at 3.33 Å
Yb ×2 at 0.0000 0.0000 0.8333; neighbours 6 Li at 3.19–3.33 Å, 6 Pb at 3.33–3.41 Å, 2 Yb at 3.58 Å
Yb ×1 at 0.0000 0.0000 0.5000; neighbours 6 Pb at 3.26 Å, 6 Li at 3.49 Å, 2 Yb at 3.58 Å
Pb ×2 at 0.6667 0.3333 0.6542; neighbours 3 Li at 2.84 Å, 6 Yb at 3.26–3.41 Å, 1 Pb at 3.31 Å
Pb ×1 at 0.3333 0.6667 0.0000; neighbours 5 Li at 2.81–3.31 Å, 6 Yb at 3.33 Å
Volume 73.4 Å³ per formula unit, formation energy -40 kcal/mol

### LiYbPb2
Space group Fm-3m (No. 225), 16 atoms in the conventional cell
Cell: a = 7.423 Å
Li ×4 at 0.0000 0.0000 0.0000; neighbours 8 Pb at 3.21 Å, 6 Yb at 3.71 Å
Yb ×4 at 0.0000 0.0000 0.5000; neighbours 8 Pb at 3.21 Å, 6 Li at 3.71 Å
Pb ×8 at 0.2500 0.2500 0.7500; neighbours 4 Yb at 3.21 Å, 4 Li at 3.21 Å
Volume 102.2 Å³ per formula unit, formation energy -41 kcal/mol

### LiZr2Pb
Space group P-6m2 (No. 187), 4 atoms in the conventional cell
Cell: a = 3.208 Å, c = 10.311 Å
Li ×1 at 0.0000 0.0000 0.0000; neighbours 6 Zr at 3.23 Å
Zr ×2 at 0.6667 0.3333 0.2565; neighbours 3 Pb at 3.12 Å, 6 Zr at 3.21 Å, 3 Li at 3.23 Å
Pb ×1 at 0.0000 0.0000 0.5000; neighbours 6 Zr at 3.12 Å, 6 Pb at 3.21 Å
Volume 91.9 Å³ per formula unit, formation energy 12 kcal/mol

### Li3Pd
Space group Fm-3m (No. 225), 16 atoms in the conventional cell
Cell: a = 6.123 Å
Li ×4 at 0.0000 0.0000 0.0000; neighbours 8 Li at 2.65 Å, 6 Pd at 3.06 Å
Li ×8 at 0.2500 0.2500 0.2500; neighbours 10 Li at 2.65–3.06 Å, 4 Pd at 2.65 Å
Pd ×4 at 0.0000 0.5000 0.0000; neighbours 14 Li at 2.65–3.06 Å
Volume 57.4 Å³ per formula unit, formation energy -22 kcal/mol